Crystal structures (computed, from a machine-learned potential, ±0.05 eV/atom)

### Na3Zr2Si2PO12
Space group C2/c (No. 15), 80 atoms in the conventional cell
Cell: a = 15.606 Å, b = 9.034 Å, c = 9.134 Å, β = 123.53 °
Na ×8 at 0.8172 0.8723 0.9183; neighbours 6 O at 2.34–2.95 Å
Na ×4 at 0.5000 0.1055 0.2500; neighbours 8 O at 2.42–2.67 Å
Zr ×8 at 0.6004 0.7539 0.5573; neighbours 6 O at 1.97–2.22 Å
Si ×8 at 0.6405 0.8885 0.2360; neighbours 4 O at 1.62 Å
P ×4 at 0.5000 0.5439 0.7500; neighbours 4 O at 1.53 Å
O ×8 at 0.9441 0.0515 0.0836; neighbours 1 P at 1.53 Å, 1 Zr at 2.12 Å, 1 Na at 2.35 Å
O ×8 at 0.7513 0.8211 0.2959; neighbours 1 Si at 1.62 Å, 1 Zr at 2.05 Å, 2 Na at 2.39–2.95 Å
O ×8 at 0.5540 0.8120 0.0508; neighbours 1 Si at 1.62 Å, 1 Zr at 2.10 Å, 2 Na at 2.50 Å
O ×8 at 0.6436 0.0677 0.2218; neighbours 1 Si at 1.63 Å, 1 Zr at 2.05 Å, 2 Na at 2.34–2.42 Å
O ×8 at 0.6124 0.8593 0.3802; neighbours 1 Si at 1.62 Å, 1 Zr at 1.97 Å, 1 Na at 2.67 Å
O ×8 at 0.5814 0.6427 0.7541; neighbours 1 P at 1.54 Å, 1 Zr at 2.22 Å, 2 Na at 2.50–2.60 Å
Volume 268.3 Å³ per formula unit, formation energy -3.088 eV/atom

### Ba2YF7
Space group Pnma (No. 62), 40 atoms in the conventional cell
Cell: a = 8.830 Å, b = 7.956 Å, c = 11.150 Å
Ba ×4 at 0.1052 0.7500 0.2566; neighbours 7 F at 2.58–2.70 Å
Ba ×4 at 0.1930 0.2500 0.1046; neighbours 8 F at 2.55–3.52 Å
Y ×4 at 0.1837 0.2500 0.4440; neighbours 6 F at 2.13–2.18 Å
F ×4 at 0.0465 0.7500 0.4872; neighbours 1 Y at 2.17 Å, 2 Ba at 2.62–2.65 Å
F ×4 at 0.0936 0.7500 0.8712; neighbours 1 Y at 2.13 Å, 2 Ba at 2.55–3.52 Å
F ×4 at 0.1361 0.2500 0.8741; neighbours 3 Ba at 2.58–2.63 Å
F ×8 at 0.1251 0.0699 0.3065; neighbours 1 Y at 2.16 Å, 2 Ba at 2.61–2.73 Å
F ×8 at 0.2492 0.0741 0.5849; neighbours 1 Y at 2.18 Å, 2 Ba at 2.64–2.70 Å
Volume 195.8 Å³ per formula unit, formation energy -4.229 eV/atom

### CaTi3V5O16
Space group P1 (No. 1), 25 atoms in the conventional cell
Cell: a = 5.940 Å, b = 5.987 Å, c = 8.961 Å, α = 88.45 °, β = 88.43 °, γ = 60.31 °
Ca ×1 at 0.6826 0.6672 0.1382; neighbours 7 O at 2.09–2.74 Å
Ti ×1 at 0.3312 0.8638 0.7838; neighbours 6 O at 1.85–2.23 Å, 1 V at 2.85 Å
Ti ×1 at 0.8595 0.8222 0.7712; neighbours 6 O at 1.88–2.07 Å
Ti ×1 at 0.1791 0.6455 0.3062; neighbours 6 O at 1.87–2.12 Å
V ×1 at 0.6654 0.6473 0.5219; neighbours 6 O at 1.71–2.11 Å, 1 V at 2.87 Å
V ×1 at 0.8413 0.3241 0.7843; neighbours 6 O at 1.95–2.06 Å, 1 Ti at 2.85 Å, 1 V at 2.87 Å
V ×1 at 0.3494 0.3338 0.9971; neighbours 6 O at 1.94–2.05 Å
V ×1 at 0.6853 0.1625 0.2893; neighbours 6 O at 1.85–2.05 Å
V ×1 at 0.1839 0.1549 0.2928; neighbours 6 O at 1.88–2.03 Å
O ×1 at 0.3686 0.8098 0.3787; neighbours 2 V at 1.94–2.01 Å, 1 Ti at 1.96 Å, 1 Ca at 2.67 Å
O ×1 at 0.5315 0.9435 0.6475; neighbours 2 Ti at 1.89–2.06 Å, 1 V at 1.93 Å
O ×1 at 0.6607 0.6718 0.8903; neighbours 2 Ti at 1.97–2.07 Å, 1 V at 2.06 Å, 1 Ca at 2.23 Å
O ×1 at 0.0192 0.9877 0.6709; neighbours 2 Ti at 1.88–1.93 Å, 1 V at 2.04 Å
O ×1 at 0.0181 0.9950 0.1912; neighbours 2 V at 1.92–1.94 Å, 1 Ti at 2.08 Å
O ×1 at 0.8276 0.8213 0.3809; neighbours 1 Ti at 1.92 Å, 2 V at 1.95–2.11 Å, 1 Ca at 2.71 Å
O ×1 at 0.5342 0.5159 0.6429; neighbours 2 V at 1.71–2.05 Å, 1 Ti at 2.23 Å
O ×1 at 0.9553 0.5264 0.6501; neighbours 2 V at 1.91–2.01 Å, 1 Ti at 1.93 Å
O ×1 at 0.1743 0.6604 0.8848; neighbours 2 Ti at 1.93–2.05 Å, 1 V at 1.96 Å
O ×1 at 0.8484 0.3395 0.3804; neighbours 3 V at 1.89–2.06 Å, 1 Ca at 2.74 Å
O ×1 at 0.0851 0.4715 0.1622; neighbours 1 Ti at 1.94 Å, 2 V at 2.00–2.03 Å, 1 Ca at 2.09 Å
O ×1 at 0.5033 0.4417 0.1624; neighbours 2 V at 1.85–2.04 Å, 1 Ca at 2.10 Å, 1 Ti at 2.12 Å
O ×1 at 0.3472 0.3269 0.4047; neighbours 1 Ti at 1.87 Å, 2 V at 2.01 Å
O ×1 at 0.1713 0.1687 0.8875; neighbours 1 Ti at 1.85 Å, 2 V at 1.95–2.05 Å
O ×1 at 0.4660 0.0672 0.1611; neighbours 3 V at 1.88–2.05 Å, 1 Ca at 2.10 Å
O ×1 at 0.6696 0.1523 0.8825; neighbours 2 V at 1.94 Å, 1 Ti at 2.00 Å
Volume 276.7 Å³ per formula unit, formation energy -2.772 eV/atom

### LiCu2Au
Space group I4/mmm (No. 139), 8 atoms in the conventional cell
Cell: a = 3.681 Å, c = 7.718 Å
Li ×2 at 0.0000 0.0000 0.5000; neighbours 4 Au at 2.60 Å, 8 Cu at 2.67 Å
Cu ×4 at 0.5000 0.0000 0.2500; neighbours 4 Cu at 2.60 Å, 4 Li at 2.67 Å, 4 Au at 2.67 Å
Au ×2 at 0.0000 0.0000 0.0000; neighbours 4 Li at 2.60 Å, 8 Cu at 2.67 Å
Volume 52.3 Å³ per formula unit, formation energy -0.182 eV/atom

### Li6Bi2O7
Space group Pc (No. 7), 30 atoms in the conventional cell
Cell: a = 5.542 Å, b = 6.183 Å, c = 10.696 Å, β = 110.48 °
Li ×2 at 0.1918 0.5434 0.8558; neighbours 4 O at 1.99–2.24 Å
Li ×2 at 0.2355 0.9903 0.8715; neighbours 5 O at 2.11–2.26 Å
Li ×2 at 0.8568 0.2487 0.8796; neighbours 4 O at 1.97–2.16 Å
Li ×2 at 0.7651 0.4891 0.6297; neighbours 5 O at 2.04–2.22 Å
Li ×2 at 0.8148 0.0380 0.6411; neighbours 4 O at 1.98–2.31 Å
Li ×2 at 0.1475 0.7392 0.6202; neighbours 4 O at 1.92–2.01 Å
Bi ×2 at 0.7245 0.7663 0.8589; neighbours 6 O at 2.12–2.45 Å
Bi ×2 at 0.2680 0.2672 0.6339; neighbours 6 O at 2.05–2.22 Å
O ×2 at 0.4781 0.7499 0.0098; neighbours 2 Bi at 2.05–2.45 Å, 4 Li at 2.19–2.31 Å
O ×2 at 0.9911 0.5070 0.9953; neighbours 4 Li at 2.00–2.21 Å, 2 Bi at 2.22–2.32 Å
O ×2 at 0.9680 0.7740 0.7435; neighbours 5 Li at 1.92–2.21 Å, 1 Bi at 2.12 Å
O ×2 at 0.0301 0.2766 0.7477; neighbours 5 Li at 1.97–2.26 Å, 1 Bi at 2.08 Å
O ×2 at 0.5284 0.0960 0.7883; neighbours 2 Li at 1.98–2.21 Å, 2 Bi at 2.07–2.31 Å
O ×2 at 0.4536 0.5584 0.7061; neighbours 2 Li at 1.97–2.19 Å, 2 Bi at 2.08–2.20 Å
O ×2 at 0.0466 0.0044 0.5185; neighbours 4 Li at 1.94–2.17 Å, 2 Bi at 2.15–2.45 Å
Volume 171.7 Å³ per formula unit, formation energy -1.706 eV/atom

### Li3RuO4
Space group P2/c (No. 13), 16 atoms in the conventional cell
Cell: a = 5.071 Å, b = 5.826 Å, c = 5.039 Å, β = 110.05 °
Li ×2 at 0.0000 0.1338 0.2500; neighbours 6 O at 2.02–2.19 Å
Li ×2 at 0.0000 0.6084 0.2500; neighbours 6 O at 2.04–2.22 Å
Li ×2 at 0.5000 0.3792 0.2500; neighbours 6 O at 2.04–2.12 Å
Ru ×2 at 0.5000 0.1436 0.7500; neighbours 6 O at 1.87–2.05 Å
O ×4 at 0.7275 0.1126 0.5046; neighbours 2 Ru at 1.97–2.05 Å, 4 Li at 2.08–2.22 Å
O ×4 at 0.2586 0.6387 0.0187; neighbours 1 Ru at 1.87 Å, 5 Li at 2.02–2.12 Å
Volume 69.9 Å³ per formula unit, formation energy -1.748 eV/atom

### NaBaFe4H3P6O25
Space group P2_1/c (No. 14), 160 atoms in the conventional cell
Cell: a = 9.239 Å, b = 22.663 Å, c = 8.985 Å, β = 92.14 °
Ba ×4 at 0.8455 0.0889 0.4461; neighbours 12 O at 2.72–3.12 Å
Na ×4 at 0.8056 0.5163 0.4234; neighbours 7 O at 2.32–2.83 Å
Fe ×4 at 0.5838 0.2117 0.2048; neighbours 6 O at 1.89–2.16 Å
Fe ×4 at 0.3360 0.1258 0.9483; neighbours 6 O at 1.89–2.10 Å
Fe ×4 at 0.8357 0.3757 0.4560; neighbours 6 O at 1.93–2.09 Å
Fe ×4 at 0.0825 0.2074 0.6973; neighbours 6 O at 1.89–2.15 Å
P ×4 at 0.3329 0.2516 0.4502; neighbours 4 O at 1.52–1.57 Å
P ×4 at 0.8339 0.2549 0.4514; neighbours 4 O at 1.51–1.56 Å
P ×4 at 0.5908 0.3592 0.1991; neighbours 4 O at 1.50–1.59 Å
P ×4 at 0.5836 0.0701 0.1433; neighbours 4 O at 1.51–1.57 Å
P ×4 at 0.0853 0.1447 0.2027; neighbours 4 O at 1.49–1.59 Å
P ×4 at 0.0745 0.4350 0.2628; neighbours 4 O at 1.51–1.55 Å
H ×4 at 0.6602 0.9849 0.2272; neighbours 1 O at 0.99 Å
H ×4 at 0.1723 0.1463 0.4291; neighbours 1 O at 0.99 Å
H ×4 at 0.5106 0.1361 0.4701; neighbours 1 O at 0.97 Å
O ×4 at 0.4188 0.2027 0.0504; neighbours 1 P at 1.57 Å, 2 Fe at 2.03–2.10 Å
O ×4 at 0.7539 0.2149 0.3413; neighbours 1 P at 1.51 Å, 1 Fe at 1.96 Å, 1 Ba at 3.12 Å
O ×4 at 0.7297 0.2003 0.0253; neighbours 1 P at 1.56 Å, 2 Fe at 2.09–2.16 Å
O ×4 at 0.4345 0.2140 0.3616; neighbours 1 P at 1.52 Å, 1 Fe at 2.01 Å
O ×4 at 0.5861 0.2939 0.1693; neighbours 1 P at 1.50 Å, 1 Fe at 1.89 Å
O ×4 at 0.5983 0.1266 0.2336; neighbours 1 P at 1.52 Å, 1 Fe at 1.95 Å, 1 Ba at 3.04 Å
O ×4 at 0.1895 0.1192 0.0957; neighbours 1 P at 1.50 Å, 1 Fe at 1.93 Å, 1 Na at 2.34 Å
O ×4 at 0.4778 0.1206 0.8030; neighbours 1 P at 1.50 Å, 1 Fe at 1.89 Å
O ×4 at 0.4342 0.0636 0.0703; neighbours 1 P at 1.51 Å, 1 Fe at 1.98 Å, 1 Na at 2.46 Å
O ×4 at 0.2458 0.2014 0.8540; neighbours 1 P at 1.57 Å, 2 Fe at 2.03–2.07 Å
O ×4 at 0.2287 0.4373 0.3357; neighbours 1 P at 1.55 Å, 1 Fe at 1.99 Å, 1 Na at 2.44 Å
O ×4 at 0.2334 0.2109 0.5344; neighbours 1 P at 1.52 Å, 1 Fe at 2.06 Å
O ×4 at 0.9385 0.2000 0.8792; neighbours 1 P at 1.56 Å, 2 Fe at 2.09–2.15 Å
O ×4 at 0.9146 0.2138 0.5589; neighbours 1 P at 1.52 Å, 1 Fe at 1.96 Å, 1 Ba at 3.07 Å
O ×4 at 0.7400 0.1178 0.7482; neighbours 1 P at 1.52 Å, 1 Fe at 2.04 Å, 1 Ba at 2.99 Å
O ×4 at 0.9328 0.1230 0.1639; neighbours 1 P at 1.52 Å, 1 Fe at 2.04 Å, 1 Ba at 2.80 Å
O ×4 at 0.9691 0.4354 0.3931; neighbours 1 P at 1.55 Å, 1 Fe at 1.93 Å, 2 Na at 2.40–2.83 Å
O ×4 at 0.7013 0.0659 0.0288; neighbours 1 P at 1.53 Å, 1 Fe at 1.94 Å, 1 Na at 2.32 Å
O ×4 at 0.5624 0.1104 0.5409; neighbours 1 H at 0.97 Å, 1 P at 1.59 Å, 1 Ba at 2.82 Å
O ×4 at 0.6112 0.0209 0.2638; neighbours 1 H at 0.99 Å, 1 P at 1.57 Å, 1 Ba at 3.08 Å
O ×4 at 0.0587 0.1229 0.6749; neighbours 1 P at 1.54 Å, 1 Fe at 1.94 Å, 1 Ba at 2.90 Å
O ×4 at 0.0967 0.2101 0.2223; neighbours 1 P at 1.49 Å, 1 Fe at 1.89 Å
O ×4 at 0.1223 0.1175 0.3631; neighbours 1 H at 0.99 Å, 1 P at 1.59 Å, 1 Ba at 2.77 Å
O ×4 at 0.9568 0.9867 0.3385; neighbours 1 P at 1.51 Å, 2 Ba at 2.72–3.12 Å
O ×4 at 0.7627 0.9995 0.6597; neighbours 1 Na at 2.41 Å, 1 Ba at 2.91 Å
Volume 470.0 Å³ per formula unit, formation energy -2.168 eV/atom

### KMg3AlSi3O10F2
Space group P1 (No. 1), 20 atoms in the conventional cell
Cell: a = 5.271 Å, b = 5.272 Å, c = 10.147 Å, α = 80.02 °, β = 85.22 °, γ = 60.04 °
K ×1 at 0.0021 0.5051 0.9811; neighbours 12 O at 2.69–3.37 Å
Mg ×1 at 0.6603 0.6672 0.5060; neighbours 4 O at 1.98–2.13 Å, 2 F at 1.98–2.04 Å
Mg ×1 at 0.3357 0.3271 0.5054; neighbours 4 O at 1.98–2.10 Å, 2 F at 1.98–2.08 Å
Mg ×1 at 0.0003 0.0034 0.5055; neighbours 4 O at 1.98–2.14 Å, 2 F at 1.98–2.04 Å
Al ×1 at 0.3341 0.9078 0.7748; neighbours 4 O at 1.73 Å
Si ×1 at 0.6673 0.2399 0.7787; neighbours 4 O at 1.61–1.66 Å
Si ×1 at 0.6683 0.0902 0.2282; neighbours 4 O at 1.60–1.63 Å
Si ×1 at 0.3343 0.7550 0.2284; neighbours 4 O at 1.60–1.63 Å
O ×1 at 0.9880 0.9879 0.8335; neighbours 1 Si at 1.61 Å, 1 Al at 1.73 Å, 2 K at 2.69–3.36 Å
O ×1 at 0.0009 0.9503 0.1691; neighbours 2 Si at 1.63 Å, 2 K at 3.21–3.27 Å
O ×1 at 0.3333 0.9668 0.6003; neighbours 1 Al at 1.74 Å, 3 Mg at 1.98 Å
O ×1 at 0.6655 0.2960 0.6126; neighbours 1 Si at 1.66 Å, 3 Mg at 2.05 Å
O ×1 at 0.6695 0.0397 0.3884; neighbours 1 Si at 1.60 Å, 3 Mg at 2.10–2.13 Å
O ×1 at 0.3337 0.6990 0.3886; neighbours 1 Si at 1.60 Å, 3 Mg at 2.10–2.14 Å
O ×1 at 0.4344 0.1345 0.8339; neighbours 1 Si at 1.61 Å, 1 Al at 1.73 Å, 2 K at 2.69–3.36 Å
O ×1 at 0.5813 0.5415 0.8335; neighbours 1 Si at 1.61 Å, 1 Al at 1.73 Å, 2 K at 2.69–3.37 Å
O ×1 at 0.5082 0.9345 0.1709; neighbours 2 Si at 1.63 Å, 2 K at 3.22–3.27 Å
O ×1 at 0.4927 0.4429 0.1685; neighbours 2 Si at 1.63 Å, 2 K at 3.19–3.28 Å
F ×1 at 0.9999 0.6372 0.5927; neighbours 3 Mg at 1.98 Å
F ×1 at 0.9903 0.3740 0.3999; neighbours 3 Mg at 2.04–2.08 Å
Volume 240.6 Å³ per formula unit, formation energy -3.330 eV/atom